# Crystal structures (computed, ±0.05 eV per atom)

### Li4V2Si3O10
Space group C2/c (No. 15), 76 atoms in the conventional cell
Cell: a = 8.987 Å, b = 5.510 Å, c = 16.808 Å, β = 99.36 °
Li ×8; neighbours 4 O at 1.91–2.13 Å
Li ×8; neighbours 4 O at 1.97–2.27 Å
V ×8; neighbours 5 O at 2.10–2.17 Å
Si ×8; neighbours 4 O at 1.61–1.66 Å
Si ×4; neighbours 4 O at 1.60–1.64 Å
O ×8; neighbours 1 Si at 1.60 Å, 2 Li at 1.97–2.04 Å, 1 V at 2.14 Å
O ×8; neighbours 1 Si at 1.61 Å, 2 Li at 1.91–1.97 Å, 1 V at 2.17 Å
O ×8; neighbours 1 Si at 1.62 Å, 2 Li at 1.93–1.98 Å, 1 V at 2.10 Å
O ×8; neighbours 2 Si at 1.64 Å, 1 Li at 2.27 Å
O ×8; neighbours 1 Si at 1.62 Å, 2 V at 2.10 Å, 1 Li at 2.13 Å
Volume 205.3 Å³ per formula unit, formation energy -51.09 eV per formula unit

### Ba2B5BrO9
Space group Pnn2 (No. 34), 68 atoms in the conventional cell
Cell: a = 11.586 Å, b = 11.697 Å, c = 6.635 Å
Ba ×4; neighbours 7 O at 2.64–3.04 Å, 2 Br at 3.13–3.16 Å
Ba ×4; neighbours 7 O at 2.67–3.09 Å, 2 Br at 3.19 Å
B ×4; neighbours 4 O at 1.47–1.49 Å
B ×4; neighbours 3 O at 1.36–1.39 Å
B ×4; neighbours 3 O at 1.36 Å
B ×4; neighbours 4 O at 1.46–1.49 Å
B ×4; neighbours 4 O at 1.44–1.53 Å
Br ×2; neighbours 4 Ba at 3.16–3.19 Å
Br ×2; neighbours 4 Ba at 3.13–3.20 Å
O ×4; neighbours 2 B at 1.39–1.49 Å, 2 Ba at 2.67–2.95 Å
O ×4; neighbours 2 B at 1.36–1.48 Å, 1 Ba at 2.81 Å
O ×4; neighbours 2 B at 1.37–1.49 Å, 1 Ba at 2.64 Å
O ×4; neighbours 2 B at 1.46 Å, 2 Ba at 2.70–2.75 Å
O ×4; neighbours 2 B at 1.44–1.47 Å, 2 Ba at 2.74–3.09 Å
O ×4; neighbours 2 B at 1.36–1.48 Å, 1 Ba at 2.70 Å
O ×4; neighbours 2 B at 1.46 Å, 2 Ba at 2.73–2.82 Å
O ×4; neighbours 2 B at 1.36–1.50 Å, 1 Ba at 2.72 Å
O ×4; neighbours 2 B at 1.38–1.53 Å, 2 Ba at 2.91–3.04 Å
Volume 224.8 Å³ per formula unit, formation energy -50.10 eV per formula unit

### Ce21Fe8C12Bi7
Space group Fm-3m (No. 225), 192 atoms in the conventional cell
Cell: a = 16.106 Å
Ce ×48; neighbours 2 C at 2.47 Å, 2 Fe at 3.20 Å, 3 Bi at 3.36–3.88 Å, 9 Ce at 3.62–3.88 Å
Ce ×32; neighbours 3 C at 2.61 Å, 3 Fe at 2.99 Å, 3 Bi at 3.34 Å, 10 Ce at 3.84–4.44 Å
Ce ×4; neighbours 6 Bi at 3.37 Å, 8 Ce at 3.84 Å
Fe ×32; neighbours 3 C at 1.93 Å, 3 Fe at 2.49 Å, 6 Ce at 2.99–3.20 Å
Bi ×24; neighbours 9 Ce at 3.34–3.37 Å
Bi ×4; neighbours 12 Ce at 3.88 Å
C ×48; neighbours 2 Fe at 1.93 Å, 4 Ce at 2.47–2.61 Å
Volume 1044.6 Å³ per formula unit, formation energy -31.07 eV per formula unit

### MgTmSe3
Space group P-1 (No. 2), 10 atoms in the conventional cell
Cell: a = 5.855 Å, b = 7.024 Å, c = 7.111 Å, α = 112.01 °, β = 96.83 °, γ = 113.76 °
Tm ×2; neighbours 7 Se at 2.80–3.38 Å
Mg ×2; neighbours 6 Se at 2.66–2.71 Å
Se ×2; neighbours 2 Mg at 2.68–2.71 Å, 2 Tm at 2.87 Å
Se ×2; neighbours 2 Mg at 2.66–2.70 Å, 2 Tm at 2.85–2.88 Å
Se ×2; neighbours 2 Mg at 2.66–2.71 Å, 3 Tm at 2.80–3.38 Å
Volume 117.6 Å³ per formula unit, formation energy -7.33 eV per formula unit

### Co9Cu3O16
Space group R3m (No. 160), 84 atoms in the conventional cell
Cell: a = 5.686 Å, c = 28.052 Å
Co ×9; neighbours 6 O at 1.90–1.92 Å
Co ×3; neighbours 4 O at 1.92–1.95 Å
Co ×3; neighbours 4 O at 1.93 Å
Co ×3; neighbours 6 O at 1.89 Å
Co ×9; neighbours 6 O at 1.90 Å
Cu ×3; neighbours 4 O at 1.92–1.98 Å
Cu ×3; neighbours 6 O at 1.98 Å
Cu ×3; neighbours 4 O at 1.94 Å
O ×9; neighbours 2 Co at 1.90 Å, 2 Cu at 1.92–1.98 Å
O ×3; neighbours 4 Co at 1.91–1.93 Å
O ×9; neighbours 3 Co at 1.89 Å, 1 Cu at 1.94 Å
O ×3; neighbours 4 Co at 1.92–1.95 Å
O ×9; neighbours 4 Co at 1.90–1.93 Å
O ×3; neighbours 3 Co at 1.91 Å, 1 Cu at 1.98 Å
O ×9; neighbours 3 Co at 1.90–1.92 Å, 1 Cu at 1.99 Å
O ×3; neighbours 3 Co at 1.91 Å, 1 Cu at 1.94 Å
Volume 261.8 Å³ per formula unit, formation energy -33.50 eV per formula unit

### KNaSi2O5
Space group P2_1/c (No. 14), 108 atoms in the conventional cell
Cell: a = 7.245 Å, b = 17.338 Å, c = 14.242 Å, β = 119.25 °
K ×4; neighbours 6 O at 2.64–3.41 Å
K ×4; neighbours 8 O at 2.59–3.37 Å
K ×4; neighbours 8 O at 2.63–3.53 Å
Na ×4; neighbours 4 O at 2.22–2.35 Å
Na ×4; neighbours 6 O at 2.35–3.04 Å
Na ×4; neighbours 5 O at 2.27–2.58 Å
Si ×4; neighbours 4 O at 1.57–1.64 Å
Si ×4; neighbours 4 O at 1.57–1.64 Å
Si ×4; neighbours 4 O at 1.57–1.65 Å
Si ×4; neighbours 4 O at 1.56–1.65 Å
Si ×4; neighbours 4 O at 1.57–1.65 Å
Si ×4; neighbours 4 O at 1.57–1.65 Å
O ×4; neighbours 2 Si at 1.64 Å, 2 K at 2.79–3.44 Å
O ×4; neighbours 2 Si at 1.64 Å, 1 K at 2.76 Å
O ×4; neighbours 2 Si at 1.63 Å, 1 Na at 2.66 Å, 1 K at 3.06 Å
O ×4; neighbours 1 Si at 1.57 Å, 2 Na at 2.24–2.35 Å, 2 K at 2.63–3.35 Å
O ×4; neighbours 2 Si at 1.62 Å, 1 Na at 3.04 Å, 1 K at 3.53 Å
O ×4; neighbours 2 Si at 1.64 Å, 1 K at 2.70 Å
O ×4; neighbours 2 Si at 1.64 Å, 1 Na at 2.44 Å, 1 K at 3.41 Å
O ×4; neighbours 1 Si at 1.57 Å, 2 Na at 2.35–2.38 Å, 2 K at 2.59–3.40 Å
O ×4; neighbours 2 Si at 1.64 Å, 1 K at 3.06 Å
O ×4; neighbours 2 Si at 1.65 Å, 2 K at 2.74–2.77 Å
O ×4; neighbours 1 Si at 1.57 Å, 2 Na at 2.27–2.58 Å, 2 K at 2.64–2.94 Å
O ×4; neighbours 1 Si at 1.56 Å, 2 Na at 2.22–2.32 Å, 1 K at 2.72 Å
O ×4; neighbours 1 Si at 1.57 Å, 2 Na at 2.35–2.71 Å, 2 K at 2.71–2.88 Å
O ×4; neighbours 1 Si at 1.57 Å, 2 Na at 2.30–2.31 Å, 2 K at 2.65–3.37 Å
O ×4; neighbours 2 Si at 1.63 Å, 1 K at 3.01 Å
Volume 130.1 Å³ per formula unit, formation energy -25.83 eV per formula unit

### Mo3WTe2Se2S4
Space group P3m1 (No. 156), 12 atoms in the conventional cell
Cell: a = 3.262 Å, c = 34.453 Å
Te ×1; neighbours 3 Mo at 2.67 Å, 6 Te at 3.26 Å
Te ×1; neighbours 3 Mo at 2.68 Å, 6 Te at 3.26 Å
Mo ×1; neighbours 6 S at 2.42 Å
Mo ×1; neighbours 6 Se at 2.52 Å
Mo ×1; neighbours 6 Te at 2.67 Å, 6 Mo at 3.26 Å
W ×1; neighbours 6 S at 2.43 Å
Se ×1; neighbours 3 Mo at 2.52 Å
Se ×1; neighbours 3 Mo at 2.52 Å
S ×1; neighbours 3 W at 2.43 Å
S ×1; neighbours 3 Mo at 2.42 Å
S ×1; neighbours 3 Mo at 2.43 Å
S ×1; neighbours 3 W at 2.43 Å
Volume 317.5 Å³ per formula unit, formation energy -7.95 eV per formula unit

### Ti3H2O4
Space group P-3m1 (No. 164), 18 atoms in the conventional cell
Cell: a = 3.075 Å, c = 19.213 Å
Ti ×2; neighbours 6 O at 2.12–2.16 Å
Ti ×2; neighbours 6 O at 2.12–2.16 Å
Ti ×2; neighbours 6 O at 2.12 Å
H ×2; neighbours 1 O at 0.96 Å
H ×2; neighbours 1 O at 0.96 Å
O ×2; neighbours 1 H at 0.96 Å, 3 Ti at 2.16 Å
O ×2; neighbours 6 Ti at 2.12 Å
O ×2; neighbours 6 Ti at 2.12 Å
O ×2; neighbours 1 H at 0.96 Å, 3 Ti at 2.16 Å
Volume 78.6 Å³ per formula unit, formation energy -18.04 eV per formula unit